# Polymorphs of HoNiGe (computed, ±7 meV/atom)

1) Pnma, 51.7 Å³ per formula unit, relative energy 0 meV/atom; a = 6.829 Å, b = 4.209 Å, c = 7.195 Å
   Ho (0.008, 0.250, 0.207): 6 Ni at 2.89–3.15 Å, 6 Ge at 2.93–3.05 Å, 8 Ho at 3.47–4.72 Å
   Ni (0.809, 0.250, 0.581): 4 Ge at 2.44–2.66 Å, 6 Ho at 2.89–3.15 Å
   Ge (0.698, 0.250, 0.911): 4 Ni at 2.44–2.66 Å, 6 Ho at 2.93–3.05 Å

2) C2/m, 52.3 Å³ per formula unit, relative energy 100 meV/atom; a = 10.077 Å, b = 4.108 Å, c = 6.793 Å, β = 131.9 °
   Ho (0.051, 0.500, 0.810): 6 Ni at 2.92–3.19 Å, 6 Ge at 2.95–3.14 Å, 6 Ho at 3.35–4.11 Å
   Ni (0.330, 0.500, 0.774): 3 Ge at 2.38–2.57 Å, 1 Ni at 2.67 Å, 6 Ho at 2.92–3.19 Å
   Ge (0.169, 0.000, 0.604): 3 Ni at 2.38–2.57 Å, 1 Ge at 2.68 Å, 6 Ho at 2.95–3.14 Å

# Crystal structure (±5 kJ/mol per atom)

HoNiGe2
Space group Cmcm (No. 63), 16 atoms in the conventional cell
Cell: a = 4.024 Å, b = 16.814 Å, c = 4.069 Å
Ho ×4 at 0.5000 0.3919 0.2500; neighbours 10 Ge at 3.07–3.22 Å, 5 Ni at 3.08–3.62 Å, 6 Ho at 4.02–4.17 Å
Ni ×4 at 0.5000 0.1767 0.2500; neighbours 5 Ge at 2.27–2.37 Å, 5 Ho at 3.08–3.62 Å
Ge ×4 at 0.5000 0.2492 0.7500; neighbours 4 Ni at 2.37 Å, 4 Ge at 2.86 Å, 4 Ho at 3.11–3.15 Å
Ge ×4 at 0.5000 0.0415 0.2500; neighbours 1 Ni at 2.27 Å, 2 Ge at 2.47 Å, 6 Ho at 3.07–3.22 Å
Volume 68.8 Å³ per formula unit, formation energy -298 kJ/mol

# Crystal structures (±0.05 eV per atom)

LiHoGe
Space group P-62m (No. 189), 9 atoms in the conventional cell
Cell: a = 6.985 Å, c = 4.213 Å
Li ×3 at 0.2330 0.0000 0.5000
Ho ×3 at 0.0000 0.5763 0.0000
Ge ×2 at 0.3333 0.6667 0.5000
Ge ×1 at 0.0000 0.0000 0.0000
Volume 59.3 Å³ per formula unit, formation energy -2.36 eV per formula unit

---

RbMg14BO15
Space group P1 (No. 1), 31 atoms in the conventional cell
Cell: a = 4.082 Å, b = 8.274 Å, c = 10.331 Å, α = 92.52 °, β = 90.51 °, γ = 90.53 °
Rb ×1 at 0.9935 0.9488 0.9412
Mg ×1 at 0.9957 0.4944 0.9924
Mg ×1 at 0.0015 0.0125 0.4845
Mg ×1 at 0.5000 0.2199 0.0715
Mg ×1 at 0.4961 0.7306 0.0822
Mg ×1 at 0.5130 0.2573 0.4972
Mg ×1 at 0.4896 0.7550 0.4882
Mg ×1 at 0.5033 0.9992 0.2739
Mg ×1 at 0.5738 0.4986 0.3259
Mg ×1 at 0.4990 0.0114 0.6832
Mg ×1 at 0.4950 0.5157 0.7287
Mg ×1 at 0.0094 0.2437 0.2597
Mg ×1 at 0.0037 0.7612 0.2832
Mg ×1 at 0.0002 0.2569 0.7008
Mg ×1 at 0.9942 0.7572 0.6678
B ×1 at 0.0595 0.4541 0.5100
O ×1 at 0.0029 0.0098 0.2936
O ×1 at 0.9996 0.0140 0.6892
O ×1 at 0.9796 0.5043 0.6600
O ×1 at 0.5063 0.2644 0.2744
O ×1 at 0.5002 0.7312 0.2877
O ×1 at 0.5010 0.2590 0.7086
O ×1 at 0.4953 0.7649 0.6940
O ×1 at 0.4971 0.9817 0.0824
O ×1 at 0.4929 0.5269 0.9334
O ×1 at 0.5019 0.0171 0.4872
O ×1 at 0.3993 0.4950 0.5028
O ×1 at 0.9994 0.2782 0.0628
O ×1 at 0.9950 0.6904 0.0969
O ×1 at 0.0102 0.2706 0.5042
O ×1 at 0.9920 0.7758 0.4823
Volume 348.6 Å³ per formula unit, formation energy -81.56 eV per formula unit

# HoLGe, L = Co, Rh and Ir, space group Pnma (No. 62) (±0.05 eV/atom)

compound: HoCoGe, HoRhGe, HoIrGe
a (Å): 6.854, 6.853, 6.796
b (Å): 4.193, 4.258, 4.237
c (Å): 7.141, 7.454, 7.542
volume per formula unit (Å³): 51.3, 54.4, 54.3
L–Ge distance (Å): 2.45, 2.52, 2.53
formation energy (eV/atom): −0.760, −1.056, −1.013